Lowest-energy products of mixtures of solids, 0 K (calculated, machine-learned potential)

CeI3 + AgI: no products of lower energy found
Tb2S3 + Hg: no products of lower energy found
LuN + Tb: no products of lower energy found
MoS2 + K2S: no products of lower energy found
Zr3N4 + SmN: no products of lower energy found
2 VCl5 + 5 Eu -> 2 V + 5 EuCl2   -30.36 ± 0.3 eV